# Lowest-energy products of mixtures of solids, 0 K (computed)

ZnI2 + Ni: no products of lower energy found
HfCl4 + CoCl2: no products of lower energy found
12 SbF5 + 15 Pu -> 7 Sb + 15 PuF3 + 5 SbF3   -127.48 ± 0.8 eV
CeCl3 + CrCl3: no products of lower energy found
DyN + GdN: no products of lower energy found
GdN + Mg: no products of lower energy found

---

# Reaction energies between solids at 0 K

3 ZnI2 + Y2S3 → 3 ZnS + 2 YI3   -0.43 ± 0.3 eV
3 SrS + 2 AlCl3 → 3 SrCl2 + Al2S3   -3.01 ± 0.3 eV
Li2Se + ZnBr2 → 2 LiBr + ZnSe   -1.31 ± 0.18 eV

---

ZnI2 + 2 LiI = Li2ZnI4   2 ± 5 kJ/mol
5 ZrO2 + 3 CeO2 = Ce3Zr5O16   101 ± 40 kJ/mol
La2Se3 + ThSe2 = La2ThSe5   -31 ± 20 kJ/mol

---

ZnI2 + CdO = ZnO + CdI2   -0.87 ± 0.08 eV
2 Ga2S3 + 3 ZrBr4 = 4 GaBr3 + 3 ZrS2   -0.82 ± 0.6 eV
2 YI3 + Nd2S3 = Y2S3 + 2 NdI3   0.70 ± 0.3 eV
3 BaI2 + 2 AlCl3 = 3 BaCl2 + 2 AlI3   0.53 ± 0.12 eV
K2O + Ag2S = K2S + Ag2O   -0.18 ± 0.14 eV
2 CdS + ZrBr4 = 2 CdBr2 + ZrS2   -1.13 ± 0.2 eV
Sr3N2 + Lu2S3 = 3 SrS + 2 LuN   -8.27 ± 0.3 eV
3 BaF2 + 2 LaCl3 = 3 BaCl2 + 2 LaF3   -2.61 ± 0.12 eV
NdBr3 + LuF3 = NdF3 + LuBr3   0.60 ± 0.06 eV
Al2Te3 + 2 YI3 = 2 AlI3 + Y2Te3   1.22 ± 0.4 eV

---

# Lowest-energy products of mixtures of solids, 0 K

3 ZnI2 + 2 Ce ⟶ 3 Zn + 2 CeI3
Formation energies (eV): ZnI2 -2.251; Ce 0.000; Zn 0.000; CeI3 -6.807.
ΔE = 3×(0.000) + 2×(-6.807) − 3×(-2.251) − 2×(0.000) ≈ -6.86 ± 0.2 eV

PrF3 + WF6: no products of lower energy found

---

# Coordination of Zn by I alone, 22 crystal sites

neighbours: 4, 3, 2
share: 73%, 14%, 14%

---

# Lowest-energy products of mixtures of solids, 0 K

ZrI4 + NiI2: no products of lower energy found
2 SbI3 + 3 Eu = 2 Sb + 3 EuI2   -339 ± 5 kcal/mol
Cr2O3 + CoO = CoCr2O4   -14 ± 3 kcal/mol
MnF2 + ScF3: no products of lower energy found
Nd2O3 + Tc: no products of lower energy found
Fe2O3 + 2 Ho = 2 Fe + Ho2O3   -253 ± 3 kcal/mol
EuCl3 + GeCl4: no products of lower energy found
3 OsCl4 + 4 La = 3 Os + 4 LaCl3   -856 ± 9 kcal/mol
HfCl4 + Ag: no products of lower energy found
YbBr3 + In = YbInBr3   -11 ± 2 kcal/mol

---

3 ZrI4 + 4 Ho ⟶ 3 Zr + 4 HoI3   -828 ± 40 kJ/mol
AcI3 + SnI2: no products of lower energy found
HfI4 + CeI3: no products of lower energy found
UCl6 + 2 Gd ⟶ U + 2 GdCl3   -939 ± 17 kJ/mol
3 CdBr2 + 2 Y ⟶ 3 Cd + 2 YBr3   -752 ± 20 kJ/mol
TiO2 + Y2O3 ⟶ Y2TiO5   -58 ± 13 kJ/mol
SrSe + Cs: no products of lower energy found
SiBr4 + TlBr3: no products of lower energy found